Crystal structures (calculated, ±0.04 eV per atom)

KNSO3
Space group Pbcm (No. 57), 24 atoms in the conventional cell
Cell: a = 5.790 Å, b = 7.705 Å, c = 8.911 Å
K ×4; neighbours 6 O at 2.71–2.93 Å, 2 N at 3.15 Å
S ×4; neighbours 3 O at 1.45 Å, 1 N at 1.67 Å
N ×4; neighbours 1 S at 1.67 Å, 2 K at 3.15 Å
O ×4; neighbours 1 S at 1.45 Å, 2 K at 2.71 Å
O ×8; neighbours 1 S at 1.45 Å, 2 K at 2.74–2.93 Å
Volume 99.4 Å³ per formula unit, formation energy -5.47 eV per formula unit

K2NS2O7
Space group P-1 (No. 2), 24 atoms in the conventional cell
Cell: a = 7.019 Å, b = 7.184 Å, c = 7.416 Å, α = 68.16 °, β = 81.96 °, γ = 82.90 °
K ×2; neighbours 8 O at 2.63–3.16 Å
K ×2; neighbours 10 O at 2.67–3.19 Å
S ×2; neighbours 3 O at 1.44 Å, 1 N at 1.79 Å
S ×2; neighbours 3 O at 1.44 Å, 1 N at 1.79 Å
N ×2; neighbours 1 O at 1.26 Å, 2 S at 1.79 Å
O ×2; neighbours 1 S at 1.44 Å, 2 K at 2.67–2.98 Å
O ×2; neighbours 1 S at 1.44 Å, 3 K at 2.87–3.16 Å
O ×2; neighbours 1 S at 1.44 Å, 3 K at 2.80–2.96 Å
O ×2; neighbours 1 S at 1.44 Å, 3 K at 2.70–3.19 Å
O ×2; neighbours 1 S at 1.44 Å, 2 K at 2.65–2.89 Å
O ×2; neighbours 1 N at 1.26 Å, 2 K at 2.63–2.99 Å
O ×2; neighbours 1 S at 1.44 Å, 3 K at 2.74–2.85 Å
Volume 171.3 Å³ per formula unit, formation energy -17.78 eV per formula unit

KNSO
Space group P2_12_12_1 (No. 19), 16 atoms in the conventional cell
Cell: a = 6.360 Å, b = 6.884 Å, c = 7.453 Å
K ×4; neighbours 3 O at 2.72–2.96 Å, 3 N at 2.78–2.92 Å
S ×4; neighbours 1 N at 1.47 Å, 1 O at 1.50 Å
N ×4; neighbours 1 S at 1.47 Å, 3 K at 2.78–2.92 Å
O ×4; neighbours 1 S at 1.50 Å, 3 K at 2.72–2.96 Å
Volume 81.6 Å³ per formula unit, formation energy -3.25 eV per formula unit

KNSeO2
Space group P2_1/c (No. 14), 60 atoms in the conventional cell
Cell: a = 7.395 Å, b = 12.476 Å, c = 11.830 Å, β = 113.88 °
K ×4; neighbours 7 O at 2.68–3.51 Å, 3 N at 3.24–3.61 Å
K ×4; neighbours 6 O at 2.72–2.86 Å, 2 N at 3.06–3.09 Å
K ×4; neighbours 6 O at 2.63–2.88 Å, 2 N at 2.93–3.54 Å
Se ×4; neighbours 2 O at 1.62 Å, 2 N at 1.76 Å
Se ×4; neighbours 2 O at 1.62 Å, 2 N at 1.77 Å
Se ×4; neighbours 2 O at 1.62 Å, 2 N at 1.76 Å
N ×4; neighbours 2 Se at 1.77 Å, 2 K at 3.09–3.24 Å
N ×4; neighbours 2 Se at 1.76 Å, 3 K at 3.06–3.54 Å
N ×4; neighbours 2 Se at 1.76 Å, 2 K at 2.93–3.61 Å
O ×4; neighbours 1 Se at 1.62 Å, 3 K at 2.73–3.02 Å
O ×4; neighbours 1 Se at 1.63 Å, 3 K at 2.72–2.82 Å
O ×4; neighbours 1 Se at 1.63 Å, 3 K at 2.68–2.72 Å
O ×4; neighbours 1 Se at 1.62 Å, 3 K at 2.78–2.88 Å
O ×4; neighbours 1 Se at 1.62 Å, 4 K at 2.73–3.51 Å
O ×4; neighbours 1 Se at 1.63 Å, 3 K at 2.63–2.79 Å
Volume 83.2 Å³ per formula unit, formation energy -3.39 eV per formula unit

K3Sm2N9O27
Space group P4_132 (No. 213), 164 atoms in the conventional cell
Cell: a = 13.347 Å
K ×12; neighbours 10 O at 2.76–3.13 Å
Sm ×8; neighbours 12 O at 2.50–2.68 Å
N ×24; neighbours 3 O at 1.23–1.26 Å
N ×12; neighbours 3 O at 1.24–1.27 Å
O ×12; neighbours 1 N at 1.27 Å, 2 Sm at 2.59 Å
O ×24; neighbours 1 N at 1.26 Å, 1 Sm at 2.52 Å, 1 K at 2.90 Å
O ×24; neighbours 1 N at 1.26 Å, 1 Sm at 2.50 Å, 1 K at 3.13 Å
O ×24; neighbours 1 N at 1.23 Å, 2 K at 2.76–2.88 Å
O ×24; neighbours 1 N at 1.24 Å, 1 Sm at 2.68 Å, 1 K at 2.91 Å
Volume 594.5 Å³ per formula unit, formation energy -43.03 eV per formula unit
Same arrangement of atoms: K3La2N9O27, Rb3Ce2N9O27, K3Ce2N9O27

KThN5O17
Space group P2_1/c (No. 14), 96 atoms in the conventional cell
Cell: a = 9.986 Å, b = 12.731 Å, c = 12.700 Å, β = 126.71 °
K ×4; neighbours 9 O at 2.74–3.07 Å
Th ×4; neighbours 12 O at 2.50–2.79 Å
N ×4; neighbours 3 O at 1.21–1.27 Å
N ×4; neighbours 3 O at 1.21–1.27 Å
N ×4; neighbours 3 O at 1.20–1.28 Å
N ×4; neighbours 3 O at 1.21–1.28 Å
N ×4; neighbours 3 O at 1.20–1.28 Å
O ×4; neighbours 1 N at 1.27 Å, 1 Th at 2.55 Å
O ×4; neighbours 1 N at 1.28 Å, 1 Th at 2.56 Å, 1 K at 2.94 Å
O ×4; neighbours 1 N at 1.27 Å, 1 Th at 2.52 Å
O ×4; neighbours 1 N at 1.21 Å, 2 K at 2.89–3.07 Å
O ×4; neighbours 1 N at 1.28 Å, 1 Th at 2.56 Å, 1 K at 2.88 Å
O ×4; neighbours 1 Th at 2.69 Å
O ×4; neighbours 1 N at 1.20 Å, 1 K at 2.85 Å
O ×4; neighbours 1 N at 1.27 Å, 1 Th at 2.54 Å, 1 K at 2.74 Å
O ×4; neighbours 1 N at 1.21 Å, 1 K at 2.91 Å
O ×4; neighbours 1 N at 1.27 Å, 1 Th at 2.54 Å
O ×4; neighbours 1 N at 1.27 Å, 1 Th at 2.56 Å
O ×4; neighbours 1 Th at 2.79 Å
O ×4; neighbours 1 N at 1.28 Å, 1 Th at 2.50 Å
O ×4; neighbours 1 N at 1.27 Å, 1 Th at 2.51 Å
O ×4; neighbours 1 N at 1.27 Å, 1 Th at 2.52 Å
O ×4; neighbours 1 N at 1.21 Å, 1 K at 2.78 Å
O ×4; neighbours 1 N at 1.20 Å, 1 K at 2.93 Å
Volume 323.6 Å³ per formula unit, formation energy -15.85 eV per formula unit